# Crystal structures (calculated, ±0.05 eV/atom)

### LiEu2RuO6
Space group P2_1/c (No. 14), 20 atoms in the conventional cell
Cell: a = 5.312 Å, b = 5.708 Å, c = 9.172 Å, β = 124.68 °
Li ×2 at 0.0000 0.5000 0.5000
Eu ×4 at 0.2311 0.0753 0.7488
Ru ×2 at 0.5000 0.5000 0.0000
O ×4 at 0.3592 0.4638 0.7543
O ×4 at 0.2684 0.7918 0.9440
O ×4 at 0.1485 0.3186 0.9498
Volume 114.3 Å³ per formula unit, formation energy -2.472 eV/atom

---

### LiMnSb
Space group P4/nmm (No. 129), 6 atoms in the conventional cell, origin choice 2
Cell: a = 4.539 Å, c = 6.570 Å
Li ×2 at 0.7500 0.2500 0.5000
Mn ×2 at 0.7500 0.2500 0.0000
Sb ×2 at 0.2500 0.2500 0.7547
Volume 67.7 Å³ per formula unit, formation energy -0.464 eV/atom

---

### LiSb2P3O11
Space group C2 (No. 5), 68 atoms in the conventional cell
Cell: a = 11.466 Å, b = 9.004 Å, c = 9.213 Å, β = 109.61 °
Li ×4 at 0.2296 0.2659 0.2035
Sb ×4 at 0.1051 0.7549 0.3161
Sb ×4 at 0.1109 0.2541 0.8046
P ×4 at 0.1328 0.4206 0.4789
P ×2 at 0.0000 0.9940 0.5000
P ×4 at 0.1375 0.5720 0.9962
P ×2 at 0.0000 0.0158 0.0000
O ×4 at 0.9492 0.0813 0.3522
O ×4 at 0.9336 0.9297 0.8554
O ×4 at 0.1640 0.5830 0.5074
O ×4 at 0.2161 0.3245 0.6157
O ×4 at 0.1270 0.3583 0.3265
O ×4 at 0.1058 0.8926 0.4906
O ×4 at 0.1697 0.4099 0.0289
O ×2 at 0.0000 0.3915 0.5000
O ×4 at 0.2144 0.6660 0.1390
O ×4 at 0.1437 0.6336 0.8491
O ×4 at 0.0988 0.1194 0.9727
O ×2 at 0.0000 0.5994 0.0000
Volume 224.0 Å³ per formula unit, formation energy -2.174 eV/atom

---

### LiFeGe2O6
Space group C2/c (No. 15), 40 atoms in the conventional cell
Cell: a = 10.145 Å, b = 8.535 Å, c = 5.514 Å, β = 110.54 °
Li ×4 at 0.0000 0.7230 0.2500
Fe ×4 at 0.0000 0.0939 0.2500
Ge ×8 at 0.7870 0.4067 0.2536
O ×8 at 0.6032 0.4079 0.1465
O ×8 at 0.8552 0.2211 0.2840
O ×8 at 0.8590 0.5292 0.0774
Volume 111.8 Å³ per formula unit, formation energy -1.997 eV/atom

---

### LiCu3La8O16
Space group P-1 (No. 2), 28 atoms in the conventional cell
Cell: a = 7.055 Å, b = 7.491 Å, c = 7.492 Å, α = 90.22 °, β = 105.40 °, γ = 105.24 °
Li ×1 at 0.0000 0.5000 0.0000
La ×2 at 0.2773 0.8129 0.3191
La ×2 at 0.2752 0.3209 0.8230
La ×2 at 0.7243 0.1834 0.1804
La ×2 at 0.7262 0.6757 0.6860
Cu ×1 at 0.0000 0.0000 0.5000
Cu ×1 at 0.0000 0.0000 0.0000
Cu ×1 at 0.0000 0.5000 0.5000
O ×2 at 0.0049 0.5009 0.7504
O ×2 at 0.0103 0.0021 0.2478
O ×2 at 0.9949 0.7509 0.4984
O ×2 at 0.9911 0.2408 0.9975
O ×2 at 0.6408 0.4196 0.9038
O ×2 at 0.6380 0.9170 0.3981
O ×2 at 0.3670 0.1047 0.0797
O ×2 at 0.3676 0.5994 0.5837
Volume 367.2 Å³ per formula unit, formation energy -2.977 eV/atom

---

### Mg7Zn
Space group P-6m2 (No. 187), 8 atoms in the conventional cell
Cell: a = 6.251 Å, c = 5.062 Å
Mg ×3 at 0.9990 0.4995 0.0000
Mg ×3 at 0.1633 0.3267 0.5000
Mg ×1 at 0.6667 0.3333 0.5000
Zn ×1 at 0.0000 0.0000 0.0000
Volume 171.3 Å³ per formula unit, formation energy 0.007 eV/atom
Same arrangement of atoms: Mg7Al